Polymorphs of Li2V2O5F2 (computed, ±7 kJ/mol)

A) Cc, 125.3 Å³ per formula unit, relative energy 0.0 kJ/mol; a = 12.495 Å, b = 7.058 Å, c = 6.750 Å, β = 122.6 °
   Li: 2 to 3 F at 1.83–2.05 Å, 1 to 3 O at 1.96–2.20 Å
   V: 4 to 5 O at 1.61–2.29 Å, 1 to 2 F at 1.97–2.33 Å
   O: 1 to 2 V at 1.61–2.29 Å, 0 to 2 Li at 1.96–2.20 Å
   F: 2 to 3 Li at 1.83–2.05 Å, 1 to 2 V at 1.97–2.33 Å

B) P-1, 140.3 Å³ per formula unit, relative energy 37.9 kJ/mol; a = 5.533 Å, b = 5.967 Å, c = 9.749 Å, α = 75.8 °, β = 85.9 °, γ = 64.1 °
   Li: 1 to 2 F at 1.81–1.94 Å, 2 to 4 O at 1.98–2.11 Å
   V: 4 O at 1.60–2.00 Å, 1 F at 1.84–1.93 Å, 1 V at 2.81 Å
   O: 1 to 2 V at 1.60–2.00 Å, 1 to 2 Li at 1.98–2.11 Å
   F: 1 to 2 Li at 1.81–1.94 Å, 1 V at 1.84–1.93 Å

* * *

Polymorphs of Li3V4O11F (±7 meV/atom)

A) P1, 202.2 Å³ per formula unit, relative energy 0 meV/atom; a = 4.891 Å, b = 4.897 Å, c = 9.596 Å, α = 95.4 °, β = 94.1 °, γ = 117.0 °
   Li: 3 to 6 O at 1.87–2.45 Å, 0 to 1 F at 1.88 Å
   V: 5 to 6 O at 1.64–2.37 Å, 0 to 1 F at 2.06–2.10 Å, 0 to 2 V at 2.79–2.81 Å
   O: 2 V at 1.64–2.37 Å, 0 to 2 Li at 1.87–2.45 Å
   F: 1 Li at 1.88 Å, 2 V at 2.06–2.10 Å
B) P1, 201.9 Å³ per formula unit, relative energy 6 meV/atom; a = 4.916 Å, b = 4.947 Å, c = 8.911 Å, α = 93.2 °, β = 91.8 °, γ = 110.8 °
   Li: 5 to 6 O at 1.89–2.44 Å, 0 to 1 F at 1.92 Å
   V: 5 to 6 O at 1.65–2.31 Å, 0 to 1 F at 2.09 Å
   O: 2 V at 1.65–2.31 Å, 1 to 2 Li at 1.89–2.44 Å
   F: 1 Li at 1.92 Å, 2 V at 2.09 Å
C) P1, 214.5 Å³ per formula unit, relative energy 8 meV/atom; a = 5.140 Å, b = 5.209 Å, c = 8.226 Å, α = 88.0 °, β = 84.4 °, γ = 78.1 °
   Li: 5 to 6 O at 1.90–2.48 Å, 0 to 1 F at 1.96 Å
   V: 4 to 6 O at 1.61–2.59 Å, 0 to 1 F at 2.05–2.18 Å
   O: 1 to 2 V at 1.61–2.59 Å, 1 to 2 Li at 1.90–2.48 Å
   F: 1 Li at 1.96 Å, 2 V at 2.05–2.18 Å

* * *

Crystal structures (±3 kJ/mol per atom)

### VF4
Space group Immm (No. 71), 20 atoms in the conventional cell
Cell: a = 3.820 Å, b = 7.927 Å, c = 9.023 Å
V ×4 at 0.5000 0.8018 0.0000
F ×4 at 0.5000 0.6900 0.5000
F ×8 at 0.0000 0.8225 0.6542
F ×4 at 0.5000 0.0000 0.1286
Volume 68.3 Å³ per formula unit, formation energy -1375 kJ/mol

---

### KNaCu3S3O13
Space group C2/c (No. 15), 168 atoms in the conventional cell
Cell: a = 18.380 Å, b = 9.331 Å, c = 14.316 Å, β = 114.17 °
K ×8 at 0.8068 0.2564 0.8718
Na ×8 at 0.6753 0.2323 0.5459
Cu ×8 at 0.5834 0.7447 0.2954
Cu ×8 at 0.4834 0.5266 0.6382
Cu ×8 at 0.4825 0.9811 0.8437
S ×8 at 0.5023 0.7514 0.0167
S ×8 at 0.1546 0.9543 0.2933
S ×8 at 0.3440 0.0319 0.1302
O ×8 at 0.8311 0.8895 0.6857
O ×8 at 0.6179 0.6039 0.8599
O ×8 at 0.0427 0.6456 0.0651
O ×8 at 0.5974 0.9404 0.9157
O ×8 at 0.5563 0.6759 0.4560
O ×8 at 0.2295 0.6034 0.4320
O ×8 at 0.4530 0.3516 0.0185
O ×8 at 0.3766 0.9179 0.7374
O ×8 at 0.4376 0.8265 0.3954
O ×8 at 0.6704 0.1253 0.8718
O ×4 at 0.5000 0.3991 0.7500
O ×8 at 0.2703 0.3852 0.1881
O ×8 at 0.9010 0.0650 0.8161
O ×4 at 0.5000 0.8899 0.2500
Volume 280.0 Å³ per formula unit, formation energy -3198 kJ/mol

* * *

Crystal structures (±1.2 kcal/mol per atom)

LiVF5
Space group P2_1/c (No. 14), 28 atoms in the conventional cell
Cell: a = 5.476 Å, b = 8.374 Å, c = 9.144 Å, β = 126.40 °
Li ×4 at 0.1919 0.9804 0.3300; neighbours 5 F at 1.87–2.04 Å
V ×4 at 0.5696 0.3613 0.4244; neighbours 6 F at 1.76–1.96 Å
F ×4 at 0.6081 0.5937 0.4464; neighbours 2 V at 1.96 Å
F ×4 at 0.5316 0.1426 0.4380; neighbours 1 V at 1.86 Å, 2 Li at 2.01 Å
F ×4 at 0.7357 0.3461 0.3044; neighbours 1 V at 1.80 Å, 1 Li at 1.87 Å
F ×4 at 0.0779 0.6339 0.3596; neighbours 1 V at 1.76 Å, 1 Li at 1.95 Å
F ×4 at 0.7964 0.8972 0.2767; neighbours 1 V at 1.76 Å, 1 Li at 2.04 Å
Volume 84.4 Å³ per formula unit, formation energy −481 kcal/mol

GdCo2B2
Space group I4/mmm (No. 139), 10 atoms in the conventional cell
Cell: a = 3.562 Å, c = 9.484 Å
Gd ×2 at 0.5000 0.5000 0.5000; neighbours 10 B at 2.90–3.29 Å, 8 Co at 2.97 Å, 4 Gd at 3.56 Å
Co ×4 at 0.0000 0.5000 0.2500; neighbours 4 B at 2.01 Å, 4 Co at 2.52 Å, 4 Gd at 2.97 Å
B ×4 at 0.0000 0.0000 0.3474; neighbours 4 Co at 2.01 Å, 5 Gd at 2.90–3.29 Å
Volume 60.2 Å³ per formula unit, formation energy −58 kcal/mol
Same arrangement of atoms: YCo2B2

PtCl4
Space group P1 (No. 1), 40 atoms in the conventional cell
Cell: a = 8.911 Å, b = 11.438 Å, c = 11.662 Å, α = 79.39 °, β = 80.11 °, γ = 72.19 °
Pt ×1 at 0.1338 0.3607 0.0309; neighbours 6 Cl at 2.27–2.40 Å
Pt ×1 at 0.1903 0.8651 0.8363; neighbours 6 Cl at 2.25–2.45 Å
Pt ×1 at 0.4915 0.3584 0.4790; neighbours 6 Cl at 2.26–2.44 Å
Pt ×1 at 0.1112 0.8706 0.5508; neighbours 6 Cl at 2.25–2.44 Å
Pt ×1 at 0.6042 0.6322 0.4545; neighbours 6 Cl at 2.26–2.41 Å
Pt ×1 at 0.8959 0.1416 0.2882; neighbours 6 Cl at 2.25–2.37 Å
Pt ×1 at 0.8530 0.1376 0.0010; neighbours 6 Cl at 2.27–2.38 Å
Pt ×1 at 0.8106 0.6482 0.1571; neighbours 4 Cl at 2.22–2.30 Å
Cl ×1 at 0.1130 0.0293 0.3903; neighbours 2 Pt at 2.35 Å
Cl ×1 at 0.4194 0.2591 0.3568; neighbours 1 Pt at 2.26 Å
Cl ×1 at 0.5897 0.7311 0.0720; neighbours 1 Pt at 2.22 Å
Cl ×1 at 0.9012 0.5317 0.0057; neighbours 2 Pt at 2.29–2.39 Å
Cl ×1 at 0.4584 0.2117 0.6324; neighbours 1 Pt at 2.26 Å
Cl ×1 at 0.0414 0.2898 0.2291; neighbours 2 Pt at 2.37–2.40 Å
Cl ×1 at 0.3028 0.9754 0.9189; neighbours 1 Pt at 2.25 Å
Cl ×1 at 0.5500 0.5131 0.3244; neighbours 2 Pt at 2.39–2.41 Å
Cl ×1 at 0.7744 0.2521 0.4469; neighbours 2 Pt at 2.35–2.44 Å
Cl ×1 at 0.1062 0.7392 0.7253; neighbours 2 Pt at 2.30–2.45 Å
Cl ×1 at 0.9955 0.7604 0.4699; neighbours 1 Pt at 2.26 Å
Cl ×1 at 0.6317 0.7495 0.5812; neighbours 1 Pt at 2.26 Å
Cl ×1 at 0.3522 0.1954 0.0476; neighbours 1 Pt at 2.27 Å
Cl ×1 at 0.9487 0.0335 0.8405; neighbours 2 Pt at 2.30–2.41 Å
Cl ×1 at 0.7216 0.2527 0.1548; neighbours 2 Pt at 2.31–2.35 Å
Cl ×1 at 0.2537 0.9653 0.6439; neighbours 2 Pt at 2.38 Å
Cl ×1 at 0.7456 0.0105 0.3537; neighbours 1 Pt at 2.25 Å
Cl ×1 at 0.0218 0.5595 0.2536; neighbours 1 Pt at 2.23 Å
Cl ×1 at 0.0253 0.2633 0.9205; neighbours 2 Pt at 2.33–2.38 Å
Cl ×1 at 0.3444 0.7568 0.4323; neighbours 2 Pt at 2.35–2.44 Å
Cl ×1 at 0.5391 0.4847 0.6055; neighbours 2 Pt at 2.33–2.41 Å
Cl ×1 at 0.1046 0.7756 0.0149; neighbours 1 Pt at 2.26 Å
Cl ×1 at 0.6957 0.0086 0.0592; neighbours 1 Pt at 2.27 Å
Cl ×1 at 0.2336 0.4659 0.5131; neighbours 1 Pt at 2.26 Å
Cl ×1 at 0.8616 0.5173 0.4661; neighbours 1 Pt at 2.28 Å
Cl ×1 at 0.2411 0.4335 0.8510; neighbours 1 Pt at 2.27 Å
Cl ×1 at 0.4188 0.7092 0.8361; neighbours 1 Pt at 2.26 Å
Cl ×1 at 0.6910 0.7690 0.3032; neighbours 2 Pt at 2.30–2.33 Å
Cl ×1 at 0.2550 0.4728 0.1088; neighbours 1 Pt at 2.29 Å
Cl ×1 at 0.6767 0.2667 0.8819; neighbours 1 Pt at 2.27 Å
Cl ×1 at 0.0282 0.0225 0.1411; neighbours 2 Pt at 2.32–2.38 Å
Cl ×1 at 0.8671 0.9803 0.6216; neighbours 1 Pt at 2.25 Å
Volume 138.0 Å³ per formula unit, formation energy −42 kcal/mol

K2Ta2O5
Space group Imma (No. 74), 36 atoms in the conventional cell
Cell: a = 5.670 Å, b = 15.872 Å, c = 5.641 Å
K ×8 at 0.5000 0.1207 0.5016; neighbours 10 O at 2.74–2.89 Å
Ta ×4 at 0.5000 0.5000 0.0000; neighbours 6 O at 2.00–2.02 Å
Ta ×4 at 0.0000 0.2500 0.5156; neighbours 4 O at 1.94–1.95 Å
O ×8 at 0.7500 0.4978 0.7500; neighbours 2 Ta at 2.00 Å, 4 K at 2.74–2.80 Å
O ×8 at 0.0000 0.1273 0.4872; neighbours 2 Ta at 1.95–2.02 Å, 4 K at 2.76–2.89 Å
O ×4 at 0.7500 0.2500 0.7500; neighbours 2 Ta at 1.94 Å, 4 K at 2.86 Å
Volume 126.9 Å³ per formula unit, formation energy −517 kcal/mol